Polymorphs of Eu3Ti (calculated, ±0.6 kcal/mol)

A) I4/mmm, 140.8 Å³ per formula unit, energy above the lowest 0.0 kcal/mol; a = 5.282 Å, c = 10.093 Å
   Eu (0.000, 0.500, 0.250): 4 Ti at 3.65 Å, 8 Eu at 3.65–3.73 Å
   Eu (0.000, 0.000, 0.500): 8 Eu at 3.65 Å, 4 Ti at 3.73 Å
   Ti (0.000, 0.000, 0.000): 12 Eu at 3.65–3.73 Å

B) Pm-3m, 142.4 Å³ per formula unit, energy above the lowest 1.0 kcal/mol; a = 5.222 Å
   Eu (0.500, 0.000, 0.000): 4 Ti at 3.69 Å, 8 Eu at 3.69 Å
   Ti (0.500, 0.500, 0.500): 12 Eu at 3.69 Å

---

Polymorphs of Eu2Ti2O5 (±1.4 kcal/mol)

A) P4/mmm, 114.1 Å³ per formula unit, energy above the lowest 0.0 kcal/mol; a = 3.904 Å, c = 7.485 Å
   Eu (0.500, 0.500, 0.000): 8 O at 2.59 Å
   Eu (0.500, 0.500, 0.500): 12 O at 2.76–2.83 Å
   Ti (0.000, 0.000, 0.239): 5 O at 1.95 Å
   O (0.000, 0.500, 0.227): 2 Ti at 1.95 Å, 4 Eu at 2.59–2.83 Å
   O (0.000, 0.000, 0.500): 2 Ti at 1.96 Å, 4 Eu at 2.76 Å
B) Imma, 117.6 Å³ per formula unit, energy above the lowest 3.4 kcal/mol; a = 5.508 Å, b = 15.495 Å, c = 5.514 Å
   Eu (0.500, 0.620, 0.502): 10 O at 2.55–2.97 Å
   Ti (0.000, 0.500, 0.500): 6 O at 1.95–1.99 Å
   Ti (0.000, 0.750, 0.508): 4 O at 1.91 Å
   O (0.250, 0.991, 0.750): 2 Ti at 1.95 Å, 4 Eu at 2.59–2.80 Å
   O (0.000, 0.628, 0.459): 2 Ti at 1.91–1.99 Å, 4 Eu at 2.55–2.97 Å
   O (0.250, 0.750, 0.750): 2 Ti at 1.92 Å, 4 Eu at 2.79 Å